Relaxed crystal structure (computed, ±0.03 eV/atom)

PrC19N9S6O2
Space group P2_1 (No. 4), 74 atoms in the conventional cell
Cell: a = 7.667 Å, b = 23.649 Å, c = 8.100 Å, β = 95.34 °
Pr ×2 at 0.4615 0.7379 0.1644; neighbours 2 O at 2.22–2.99 Å, 6 N at 2.44–2.70 Å
C ×2 at 0.5075 0.6131 0.3051; neighbours 1 N at 1.19 Å, 1 S at 1.62 Å
C ×2 at 0.3626 0.6186 0.8833; neighbours 1 N at 1.16 Å, 1 S at 1.70 Å
C ×2 at 0.2242 0.8137 0.8155; neighbours 1 N at 1.16 Å, 1 S at 1.73 Å
C ×2 at 0.8795 0.6900 0.0873; neighbours 1 N at 1.17 Å, 1 S at 1.69 Å
C ×2 at 0.7089 0.8610 0.1553; neighbours 1 N at 1.18 Å, 1 S at 1.63 Å
C ×2 at 0.2036 0.8697 0.2530; neighbours 1 N at 1.16 Å, 1 S at 1.72 Å
C ×2 at 0.3189 0.7040 0.5638; neighbours 1 O at 1.13 Å
C ×2 at 0.9588 0.6152 0.6902; neighbours 2 C at 1.33–1.40 Å, 1 N at 1.34 Å
C ×2 at 0.9085 0.5585 0.6793; neighbours 2 C at 1.40–1.43 Å
C ×2 at 0.9020 0.7193 0.6513; neighbours 1 N at 1.18 Å
C ×2 at 0.0804 0.5770 0.7408; neighbours 2 C at 1.33–1.43 Å, 1 S at 1.71 Å
C ×2 at 0.8472 0.9238 0.5413; neighbours 1 N at 1.37 Å, 1 C at 1.40 Å
C ×2 at 0.6912 0.9505 0.4812; neighbours 1 N at 1.32 Å, 2 C at 1.37–1.40 Å
C ×2 at 0.3657 0.9521 0.3672; neighbours 1 C at 1.22 Å, 1 S at 1.68 Å
C ×2 at 0.5176 0.9538 0.4256; neighbours 2 C at 1.22–1.37 Å
C ×2 at 0.8591 0.4141 0.2260; neighbours 1 C at 1.22 Å, 1 S at 1.67 Å
C ×2 at 0.7525 0.5079 0.0868; neighbours 1 N at 1.32 Å, 2 C at 1.37–1.41 Å
C ×2 at 0.6420 0.5407 0.9758; neighbours 1 N at 1.38 Å, 1 C at 1.41 Å
C ×2 at 0.8094 0.4595 0.1683; neighbours 2 C at 1.22–1.37 Å
S ×2 at 0.4005 0.5546 0.2746; neighbours 1 C at 1.62 Å
S ×2 at 0.2830 0.5546 0.8193; neighbours 2 C at 1.70 Å
S ×2 at 0.0666 0.8521 0.6962; neighbours 2 C at 1.67–1.73 Å
S ×2 at 0.0598 0.6513 0.1487; neighbours 1 O at 1.58 Å, 1 C at 1.69 Å
S ×2 at 0.8058 0.9129 0.0689; neighbours 1 C at 1.63 Å
S ×2 at 0.1614 0.9405 0.2807; neighbours 2 C at 1.68–1.72 Å
N ×2 at 0.5818 0.6570 0.3231; neighbours 1 C at 1.19 Å, 1 Pr at 2.44 Å
N ×2 at 0.4148 0.6618 0.9331; neighbours 1 C at 1.16 Å, 1 Pr at 2.60 Å
N ×2 at 0.3255 0.7864 0.8945; neighbours 1 C at 1.16 Å, 1 Pr at 2.60 Å
N ×2 at 0.7546 0.7164 0.0459; neighbours 1 C at 1.17 Å, 1 Pr at 2.58 Å
N ×2 at 0.6368 0.8238 0.2183; neighbours 1 C at 1.18 Å, 1 Pr at 2.45 Å
N ×2 at 0.2488 0.8235 0.2366; neighbours 1 C at 1.16 Å, 1 Pr at 2.70 Å
N ×2 at 0.9208 0.6703 0.6701; neighbours 2 C at 1.18–1.34 Å
N ×2 at 0.8358 0.9806 0.5096; neighbours 2 C at 1.32–1.37 Å
N ×2 at 0.7915 0.5613 0.0636; neighbours 2 C at 1.32–1.38 Å
O ×2 at 0.2011 0.6993 0.1871; neighbours 1 S at 1.58 Å, 1 Pr at 2.22 Å
O ×2 at 0.3911 0.7422 0.5208; neighbours 1 C at 1.13 Å, 1 Pr at 2.99 Å
Volume 731.2 Å³ per formula unit, formation energy 0.617 eV/atom